Crystal structure (computed, from a machine-learned potential, ±0.7 kcal/mol per atom)

LiMnP2O7
Space group P1 (No. 1), 22 atoms in the conventional cell
Cell: a = 6.022 Å, b = 6.056 Å, c = 8.028 Å, α = 96.91 °, β = 102.41 °, γ = 107.86 °
Li ×1 at 0.6756 0.0157 0.0470; neighbours 4 O at 1.93–2.18 Å
Li ×1 at 0.9372 0.0231 0.5435; neighbours 2 O at 1.96–1.98 Å
Mn ×1 at 0.3904 0.6888 0.2209; neighbours 6 O at 1.89–2.28 Å
Mn ×1 at 0.6364 0.3002 0.7638; neighbours 6 O at 1.89–2.19 Å
P ×1 at 0.1944 0.4469 0.7866; neighbours 4 O at 1.48–1.62 Å
P ×1 at 0.8425 0.5513 0.2017; neighbours 4 O at 1.50–1.61 Å
P ×1 at 0.5560 0.7538 0.6743; neighbours 4 O at 1.50–1.59 Å
P ×1 at 0.4838 0.2434 0.3223; neighbours 4 O at 1.49–1.61 Å
O ×1 at 0.2419 0.6193 0.9486; neighbours 1 P at 1.48 Å, 1 Mn at 2.11 Å
O ×1 at 0.7881 0.3616 0.0454; neighbours 1 P at 1.50 Å, 1 Li at 2.00 Å, 1 Mn at 2.19 Å
O ×1 at 0.3234 0.2655 0.7970; neighbours 1 P at 1.53 Å, 1 Mn at 1.91 Å
O ×1 at 0.7046 0.7261 0.1770; neighbours 1 P at 1.54 Å, 1 Mn at 1.95 Å, 1 Li at 2.18 Å
O ×1 at 0.5932 0.9819 0.7976; neighbours 1 P at 1.53 Å, 1 Mn at 1.92 Å, 1 Li at 1.93 Å
O ×1 at 0.4727 0.0185 0.2063; neighbours 1 P at 1.53 Å, 1 Mn at 1.93 Å, 1 Li at 1.95 Å
O ×1 at 0.7096 0.6280 0.7728; neighbours 1 P at 1.52 Å, 1 Mn at 1.89 Å
O ×1 at 0.3220 0.3613 0.2229; neighbours 1 P at 1.52 Å, 1 Mn at 1.90 Å
O ×1 at 0.2802 0.5931 0.6416; neighbours 2 P at 1.59–1.62 Å
O ×1 at 0.7576 0.4190 0.3508; neighbours 2 P at 1.61 Å
O ×1 at 0.9287 0.3017 0.6966; neighbours 1 P at 1.53 Å, 1 Mn at 1.95 Å, 1 Li at 1.98 Å
O ×1 at 0.1069 0.6951 0.2833; neighbours 1 P at 1.51 Å, 1 Mn at 1.89 Å
O ×1 at 0.4449 0.2090 0.4954; neighbours 1 P at 1.49 Å, 1 Mn at 2.13 Å
O ×1 at 0.6099 0.7966 0.5045; neighbours 1 P at 1.50 Å, 1 Li at 1.96 Å, 1 Mn at 2.28 Å
Volume 133.3 Å³ per formula unit, formation energy -617 kcal/mol